## Crystal structures (computed, ±5 kJ/mol per atom)

### Li4Co3OF11
Space group P1 (No. 1), 19 atoms in the conventional cell
Cell: a = 5.495 Å, b = 5.748 Å, c = 6.349 Å, α = 98.78 °, β = 99.62 °, γ = 96.31 °
Li ×1 at 0.1234 0.3308 0.5401
Li ×1 at 0.5858 0.1415 0.3262
Li ×1 at 0.8375 0.6152 0.3799
Li ×1 at 0.3160 0.6021 0.1579
Co ×1 at 0.7048 0.3849 0.8761
Co ×1 at 0.0005 0.0094 0.0177
Co ×1 at 0.4147 0.8609 0.6531
O ×1 at 0.6760 0.0645 0.8623
F ×1 at 0.0784 0.3355 0.9865
F ×1 at 0.3797 0.1576 0.5475
F ×1 at 0.4405 0.5795 0.7945
F ×1 at 0.9236 0.1182 0.2882
F ×1 at 0.8232 0.4192 0.6127
F ×1 at 0.1834 0.6172 0.4197
F ×1 at 0.1100 0.9078 0.7448
F ×1 at 0.5836 0.4093 0.1621
F ×1 at 0.6278 0.8175 0.4605
F ×1 at 0.8736 0.6927 0.0370
F ×1 at 0.3175 0.9363 0.1330
Volume 193.5 Å³ per formula unit, formation energy -4459 kJ/mol

### KMgNi2H3Se2O10
Space group P1 (No. 1), 19 atoms in the conventional cell
Cell: a = 5.679 Å, b = 5.696 Å, c = 9.310 Å, α = 74.80 °, β = 75.07 °, γ = 60.90 °
K ×1 at 0.5256 0.5286 0.4754
Mg ×1 at 0.9763 0.9776 0.8728
Ni ×1 at 0.4439 0.9699 0.0473
Ni ×1 at 0.9633 0.4471 0.0483
H ×1 at 0.1923 0.1879 0.3397
H ×1 at 0.7135 0.7238 0.8111
H ×1 at 0.3752 0.3782 0.1552
Se ×1 at 0.1700 0.1666 0.6007
Se ×1 at 0.9247 0.9219 0.2418
O ×1 at 0.1181 0.1054 0.4397
O ×1 at 0.8104 0.8001 0.4046
O ×1 at 0.2920 0.8492 0.6964
O ×1 at 0.8504 0.2860 0.6927
O ×1 at 0.7758 0.2576 0.2191
O ×1 at 0.2611 0.7754 0.2168
O ×1 at 0.2747 0.2777 0.1638
O ×1 at 0.7564 0.7622 0.8936
O ×1 at 0.1399 0.1468 0.9420
O ×1 at 0.8387 0.8404 0.1081
Volume 250.9 Å³ per formula unit, formation energy -2339 kJ/mol

### LiMn4P3O12
Space group Pnnm (No. 58), 80 atoms in the conventional cell
Cell: a = 9.749 Å, b = 16.658 Å, c = 6.334 Å
Li ×4 at 0.2846 0.9036 0.0000
Mn ×4 at 0.9822 0.6348 0.0000
Mn ×4 at 0.4381 0.4058 0.0000
Mn ×8 at 0.7568 0.8055 0.7526
P ×4 at 0.4421 0.3294 0.5000
P ×4 at 0.0358 0.2831 0.5000
P ×4 at 0.2808 0.0345 0.5000
O ×4 at 0.9004 0.8214 0.0000
O ×8 at 0.1127 0.8730 0.1929
O ×8 at 0.8336 0.4169 0.1918
O ×8 at 0.5945 0.1761 0.1957
O ×4 at 0.6670 0.0510 0.5000
O ×4 at 0.8787 0.2778 0.5000
O ×4 at 0.3807 0.2418 0.5000
O ×4 at 0.0926 0.1951 0.5000
O ×4 at 0.3761 0.5290 0.0000
Volume 257.2 Å³ per formula unit, formation energy -4781 kJ/mol

### Rb2MnSe2
Space group Ibam (No. 72), 20 atoms in the conventional cell
Cell: a = 7.255 Å, b = 13.656 Å, c = 6.542 Å
Rb ×8 at 0.6625 0.6472 0.0000
Mn ×4 at 0.0000 0.5000 0.2500
Se ×8 at 0.1913 0.6031 0.0000
Volume 162.0 Å³ per formula unit, formation energy -624 kJ/mol